Solid-state reactions, energies at 0 K (computed)

3 NaBr + GdBr3 → Na3GdBr6
Formation energies (kcal/mol): NaBr -84.9; GdBr3 -193.8; Na3GdBr6 -448.1.
ΔE = 1×(-448.1) − 3×(-84.9) − 1×(-193.8) ≈ 0 ± 1.7 kcal/mol

2 Ag2S + Rb2S → Rb2Ag4S3
Formation energies (kcal/mol): Ag2S -7; Rb2S -84; Rb2Ag4S3 -122.
ΔE = 1×(-122) − 2×(-7) − 1×(-84) = -24 ± 5 kcal/mol

2 SrO + CeO2 → Sr2CeO4
Formation energies (kcal/mol): SrO -142; CeO2 -264; Sr2CeO4 -552.
ΔE = 1×(-552) − 2×(-142) − 1×(-264) = -4 ± 3 kcal/mol

MgO + 2 MnO → MgMn2O3
Formation energies (kcal/mol): MgO -144; MnO -94; MgMn2O3 -330.
ΔE = 1×(-330) − 1×(-144) − 2×(-94) = 2 ± 2 kcal/mol

Li2S + 2 FeS → Li2Fe2S3
Formation energies (kcal/mol): Li2S -106.9; FeS -21.4; Li2Fe2S3 -146.0.
ΔE = 1×(-146.0) − 1×(-106.9) − 2×(-21.4) ≈ 4 ± 4 kcal/mol

V2O5 + 3 CaO → Ca3V2O8
Formation energies (kcal/mol): V2O5 -375.2; CaO -151.8; Ca3V2O8 -909.4.
ΔE = 1×(-909.4) − 1×(-375.2) − 3×(-151.8) ≈ -79 ± 5 kcal/mol

Tc2O7 + Ag2O → 2 AgTcO4
Formation energies (kcal/mol): Tc2O7 -253.2; Ag2O -8.3; AgTcO4 -151.7.
ΔE = 2×(-151.7) − 1×(-253.2) − 1×(-8.3) ≈ -42 ± 5 kcal/mol

5 TiO2 + BaO → BaTi5O11
Formation energies (kcal/mol): TiO2 -226.8; BaO -132.1; BaTi5O11 -1311.0.
ΔE = 1×(-1311.0) − 5×(-226.8) − 1×(-132.1) ≈ -45 ± 7 kcal/mol


3 NaBr + TmBr3 = Na3TmBr6
Formation energies (kcal/mol): NaBr -85; TmBr3 -186; Na3TmBr6 -449.
ΔE = 1×(-449) − 3×(-85) − 1×(-186) = -8 ± 1.7 kcal/mol

2 AlCl3 + CdCl2 = CdAl2Cl8
Formation energies (kcal/mol): AlCl3 -170; CdCl2 -94; CdAl2Cl8 -432.
ΔE = 1×(-432) − 2×(-170) − 1×(-94) = 2 ± 1.8 kcal/mol

3 SnF2 + BF3 = Sn3BF9
Formation energies (kcal/mol): SnF2 -163.1; BF3 -279.4; Sn3BF9 -785.8.
ΔE = 1×(-785.8) − 3×(-163.1) − 1×(-279.4) ≈ -17 ± 2 kcal/mol

3 MoO2 + 2 MnO = Mn2Mo3O8
Formation energies (kcal/mol): MoO2 -140.5; MnO -94.2; Mn2Mo3O8 -628.5.
ΔE = 1×(-628.5) − 3×(-140.5) − 2×(-94.2) ≈ -19 ± 5 kcal/mol


Mixtures of solids and their lowest-energy products at 0 K

NaBr + KBr: no products of lower energy found

PtF4 + CaF2 -> CaPtF6
Formation energies (kJ/mol): PtF4 -604.6; CaF2 -1232.7; CaPtF6 -1918.2.
ΔE = 1×(-1918.2) − 1×(-604.6) − 1×(-1232.7) ≈ -81 ± 6 kJ/mol

2 CuTe + Pd -> Cu2Te + PdTe
Formation energies (kJ/mol): CuTe -25; Pd 0; Cu2Te -42; PdTe -75.
ΔE = 1×(-42) + 1×(-75) − 2×(-25) − 1×(0) = -67 ± 18 kJ/mol

4 CdSe + 2 Al -> 3 Cd + CdAl2Se4
Formation energies (kJ/mol): CdSe -145.3; Al 0.0; Cd 0.0; CdAl2Se4 -680.3.
ΔE = 3×(0.0) + 1×(-680.3) − 4×(-145.3) − 2×(0.0) ≈ -99 ± 40 kJ/mol

K2Te + BeTe: no products of lower energy found

SbBr3 + CoBr2: no products of lower energy found


Median bond lengths in relaxed crystals

| bond | neighbours | average length, median (Å) | average length, middle 80% (Å) | crystals | example |
| --- | --- | --- | --- | --- | --- |
| Na–Br | 6 | 2.83 | 2.79–2.96 | 68 | Cs2NaTaBr6 |


| bond | neighbours | average length, median (Å) | average length, middle 80% (Å) | crystals | example |
| --- | --- | --- | --- | --- | --- |
| Na(I)–Br | 6 | 2.84 | 2.80–2.96 | 23 | NaAlBr4 |


Mixtures of solids and their lowest-energy products at 0 K

2 NaBr + ZnBr2 → Na2ZnBr4   -0.03 ± 0.05 eV
3 GeSe + 2 Dy → 3 Ge + Dy2Se3   -9.40 ± 0.3 eV
PbBr2 + FeBr3: no products of lower energy found
PF5 + TlF3: no products of lower energy found
Tb2Te3 + Mn: no products of lower energy found
Gd2Se3 + PuSe2: no products of lower energy found